Relaxed crystal structure (calculated, machine-learned potential, ±0.03 eV/atom)

Li4Mn6Ti3O18
Space group P1 (No. 1), 62 atoms in the conventional cell
Cell: a = 2.864 Å, b = 8.975 Å, c = 25.179 Å, α = 89.99 °, β = 89.98 °, γ = 89.99 °
Li: neighbours 4 to 6 O at 1.92–2.47 Å
Ti: neighbours 6 O at 1.84–2.06 Å, 2 Ti at 2.86 Å
Mn: neighbours 5 to 6 O at 1.88–2.24 Å
O: neighbours 0 to 3 Mn at 1.88–2.24 Å, 0 to 2 Li at 1.92–2.47 Å, 0 to 3 Ti at 1.84–2.06 Å
Volume 323.5 Å³ per formula unit, formation energy -2.415 eV/atom

* * *

Relaxed crystal structures (±1.2 kcal/mol per atom)

Cu23PdN8
Space group I4/mmm (No. 139), 64 atoms in the conventional cell
Cell: a = 10.737 Å, c = 7.701 Å
Cu ×16; neighbours 2 N at 1.90 Å
Cu ×16; neighbours 2 N at 1.90 Å
Cu ×4; neighbours 2 N at 1.93 Å
Cu ×8; neighbours 2 N at 1.93 Å
Cu ×2; neighbours 2 N at 1.83 Å
Pd ×2; neighbours 2 N at 2.02 Å
N ×4; neighbours 5 Cu at 1.83–1.90 Å, 1 Pd at 2.02 Å
N ×8; neighbours 6 Cu at 1.90–1.93 Å
N ×4; neighbours 6 Cu at 1.90–1.93 Å
Volume 443.9 Å³ per formula unit, formation energy 191 kcal/mol

Al2H12Se3O15
Space group P31c (No. 159), 64 atoms in the conventional cell
Cell: a = 9.424 Å, c = 10.256 Å
Al ×2; neighbours 6 O at 1.84–1.93 Å
Al ×2; neighbours 6 O at 1.82–1.97 Å
H ×6; neighbours 1 O at 0.98 Å
H ×6; neighbours 1 O at 0.96 Å
H ×6; neighbours 1 O at 0.98 Å
H ×6; neighbours 1 O at 0.99 Å
Se ×6; neighbours 3 O at 1.67 Å
O ×6; neighbours 1 Se at 1.67 Å, 1 Al at 1.84 Å
O ×6; neighbours 2 H at 0.96–0.98 Å, 1 Al at 1.93 Å
O ×6; neighbours 1 Se at 1.68 Å
O ×6; neighbours 1 Se at 1.69 Å, 1 Al at 1.82 Å
O ×6; neighbours 2 H at 0.98 Å, 1 Al at 1.97 Å
Volume 394.6 Å³ per formula unit, formation energy -1039 kcal/mol